Polymorphs of Mo3Sn (calculated, ±7 meV/atom)

1) Cmmm, 67.4 Å³ per formula unit, energy above the lowest 276 meV/atom; a = 3.277 Å, b = 4.679 Å, c = 8.787 Å
   Sn (0.000, 0.500, 0.000): 8 Mo at 2.82–3.27 Å, 6 Sn at 2.86–3.28 Å
   Mo (0.000, 0.000, 0.739): 10 Mo at 2.67–3.28 Å, 4 Sn at 2.82–3.27 Å
   Mo (0.000, 0.500, 0.500): 14 Mo at 2.67–3.28 Å

2) Pm-3n, 65.4 Å³ per formula unit, energy above the lowest 0 meV/atom; a = 5.077 Å
   Sn (0.500, 0.500, 0.500): 12 Mo at 2.84 Å
   Mo (0.750, 0.500, 0.000): 10 Mo at 2.54–3.11 Å, 4 Sn at 2.84 Å

---

Polymorphs of Mo3Te2Se2S2 (±1.4 kcal/mol)

a) P3m1, 271.8 Å³ per formula unit, relative energy 0.5 kcal/mol; a = 3.304 Å, c = 28.745 Å
   Te: 3 Mo at 2.68 Å, 6 Te at 3.30 Å
   Mo: 0 to 6 S at 2.44 Å, 0 to 6 Te at 2.68 Å, 0 to 6 Mo at 3.30 Å, 0 to 6 Se at 2.53 Å
   Se: 3 Mo at 2.53 Å
   S: 3 Mo at 2.44 Å
b) P3m1, 268.4 Å³ per formula unit, relative energy 0.6 kcal/mol; a = 3.307 Å, c = 28.339 Å
   Te: 3 Mo at 2.68 Å, 6 Te at 3.31 Å
   Mo: 0 to 6 Se at 2.53 Å, 0 to 6 Te at 2.68 Å, 0 to 6 Mo at 3.31 Å, 0 to 6 S at 2.44 Å
   Se: 3 Mo at 2.53 Å
   S: 3 Mo at 2.44 Å
c) P3m1, 278.0 Å³ per formula unit, relative energy 0.0 kcal/mol; a = 3.305 Å, c = 29.388 Å
   Te: 3 Mo at 2.68 Å, 6 Te at 3.30 Å
   Mo: 0 to 6 S at 2.44 Å, 0 to 6 Se at 2.53 Å, 0 to 6 Te at 2.68 Å, 0 to 6 Mo at 3.30 Å
   Se: 3 Mo at 2.53 Å
   S: 3 Mo at 2.44 Å

---

Polymorphs of Mo3Te2Se4 (±6 kJ/mol)

A) P-6m2, 288.7 Å³ per formula unit, energy above the lowest 0.0 kJ/mol; a = 3.350 Å, c = 29.705 Å
   Te: 3 Mo at 2.69 Å
   Mo: 0 to 6 Se at 2.54 Å, 0 to 6 Te at 2.69 Å, 0 to 6 Mo at 3.35 Å
   Se: 3 Mo at 2.54 Å
B) P3m1, 282.3 Å³ per formula unit, energy above the lowest 1.4 kJ/mol; a = 3.351 Å, c = 29.035 Å
   Te: 3 Mo at 2.68 Å
   Mo: 0 to 6 Se at 2.54 Å, 0 to 6 Te at 2.68 Å, 0 to 6 Mo at 3.35 Å
   Se: 3 Mo at 2.54 Å